# Crystal structures (calculated, ±0.05 eV per atom)

### TlCaF3
Space group Amm2 (No. 38), 10 atoms in the conventional cell
Cell: a = 4.437 Å, b = 6.280 Å, c = 6.307 Å
Ca ×2 at 0.5000 0.0000 0.5075; neighbours 6 F at 2.21–2.25 Å
Tl ×2 at 0.0000 0.0000 0.0491; neighbours 5 F at 2.70–2.92 Å
F ×4 at 0.5000 0.7646 0.2395; neighbours 2 Ca at 2.21–2.25 Å, 2 Tl at 2.92 Å
F ×2 at 0.0000 0.0000 0.4772; neighbours 2 Ca at 2.23 Å, 1 Tl at 2.70 Å
Volume 87.9 Å³ per formula unit, formation energy -15.94 eV per formula unit

### Li3V4O7F5
Space group P1 (No. 1), 19 atoms in the conventional cell
Cell: a = 5.167 Å, b = 5.477 Å, c = 8.675 Å, α = 89.50 °, β = 88.76 °, γ = 67.55 °
Li ×1 at 0.9683 0.4347 0.6268; neighbours 3 O at 1.98–2.02 Å, 1 F at 2.05 Å
Li ×1 at 0.8753 0.4662 0.9408; neighbours 2 F at 1.85–1.88 Å, 2 O at 2.02–2.04 Å
Li ×1 at 0.3333 0.5538 0.1581; neighbours 3 F at 1.90–1.92 Å, 2 O at 2.23–2.27 Å
V ×1 at 0.0499 0.1310 0.2780; neighbours 4 O at 1.65–2.13 Å, 2 F at 1.97–2.00 Å, 2 V at 2.82–2.87 Å
V ×1 at 0.5911 0.0063 0.3939; neighbours 3 O at 1.69–2.22 Å, 3 F at 1.99 Å, 2 V at 2.82–2.87 Å
V ×1 at 0.7232 0.9916 0.7421; neighbours 3 O at 1.65–1.86 Å, 2 F at 1.96–2.03 Å, 1 V at 2.54 Å
V ×1 at 0.1673 0.8830 0.8957; neighbours 4 O at 1.64–2.00 Å, 1 F at 1.96 Å, 1 V at 2.54 Å
O ×1 at 0.9415 0.1796 0.7830; neighbours 2 V at 1.84–1.88 Å, 2 Li at 1.98–2.02 Å
O ×1 at 0.0281 0.9367 0.0701; neighbours 2 V at 1.64–2.13 Å, 1 Li at 2.23 Å
O ×1 at 0.4408 0.8818 0.2611; neighbours 2 V at 1.69–1.96 Å, 1 Li at 2.27 Å
O ×1 at 0.1420 0.2630 0.4275; neighbours 2 V at 1.65–2.22 Å, 1 Li at 2.00 Å
O ×1 at 0.0158 0.6769 0.7884; neighbours 2 V at 1.86 Å, 2 Li at 2.02–2.04 Å
O ×1 at 0.4588 0.0363 0.8639; neighbours 2 V at 1.65–2.00 Å
O ×1 at 0.9589 0.8643 0.3738; neighbours 2 V at 1.76–1.88 Å
F ×1 at 0.0763 0.3880 0.1246; neighbours 2 Li at 1.88–1.90 Å, 1 V at 1.97 Å
F ×1 at 0.4902 0.5700 0.9581; neighbours 2 Li at 1.85–1.91 Å, 1 V at 1.96 Å
F ×1 at 0.6331 0.2951 0.2682; neighbours 1 Li at 1.92 Å, 2 V at 1.99 Å
F ×1 at 0.6333 0.7756 0.5784; neighbours 2 V at 1.99–2.03 Å, 1 Li at 2.05 Å
F ×1 at 0.5907 0.2390 0.5702; neighbours 2 V at 1.96–2.00 Å
Volume 226.9 Å³ per formula unit, formation energy -50.62 eV per formula unit

### Mo3WTe4Se2S2
Space group P3m1 (No. 156), 12 atoms in the conventional cell
Cell: a = 3.351 Å, c = 34.971 Å
Te ×1 at 0.3333 0.6667 0.7065; neighbours 3 Mo at 2.68 Å
Te ×1 at 0.6667 0.3333 0.0419; neighbours 3 Mo at 2.68 Å
Te ×1 at 0.6667 0.3333 0.1485; neighbours 3 Mo at 2.69 Å
Te ×1 at 0.3333 0.6667 0.6000; neighbours 3 Mo at 2.69 Å
Mo ×1 at 0.3333 0.6667 0.0951; neighbours 6 Te at 2.68 Å, 6 Mo at 3.35 Å
Mo ×1 at 0.6667 0.3333 0.2888; neighbours 6 Se at 2.54 Å
Mo ×1 at 0.6667 0.3333 0.6533; neighbours 6 Te at 2.68 Å, 6 Mo at 3.35 Å
W ×1 at 0.3333 0.6667 0.4657; neighbours 6 S at 2.45 Å
Se ×1 at 0.3333 0.6667 0.3357; neighbours 3 Mo at 2.54 Å
Se ×1 at 0.3333 0.6667 0.2419; neighbours 3 Mo at 2.54 Å
S ×1 at 0.6667 0.3333 0.4226; neighbours 3 W at 2.45 Å
S ×1 at 0.6667 0.3333 0.5087; neighbours 3 W at 2.45 Å
Volume 340.1 Å³ per formula unit, formation energy -6.01 eV per formula unit

### Eu2Mn5Al12
Space group R-3m (No. 166), 57 atoms in the conventional cell
Cell: a = 9.155 Å, c = 13.234 Å
Eu ×6 at 0.6667 0.3333 0.9883; neighbours 4 Mn at 3.22–3.54 Å, 15 Al at 3.26–3.63 Å, 1 Eu at 4.10 Å
Mn ×9 at 0.1667 0.3333 0.8333; neighbours 8 Al at 2.58 Å, 2 Mn at 2.78 Å, 2 Eu at 3.54 Å
Mn ×6 at 0.6667 0.3333 0.2317; neighbours 4 Mn at 2.69–2.78 Å, 9 Al at 2.71–2.92 Å, 1 Eu at 3.22 Å
Al ×18 at 0.6160 0.6667 0.6667; neighbours 6 Al at 2.59–2.80 Å, 4 Mn at 2.59–2.92 Å, 2 Eu at 3.31 Å
Al ×18 at 0.4895 0.9790 0.8519; neighbours 3 Mn at 2.58–2.71 Å, 6 Al at 2.78–2.85 Å, 3 Eu at 3.26–3.63 Å
Volume 320.2 Å³ per formula unit, formation energy -5.07 eV per formula unit

* * *

# Polymorphs of Tl6CaC2O6F2 (±3 kcal/mol)

A) P1, 314.1 Å³ per formula unit, energy above the lowest 0.0 kcal/mol
   Ca: 2 F at 2.25–2.31 Å, 5 O at 2.38–2.45 Å
   Tl: 0 to 2 F at 2.41–2.92 Å, 2 to 3 O at 2.52–3.11 Å
   C: 3 O at 1.28 Å
   O: 1 C at 1.28 Å, 1 to 3 Tl at 2.52–3.11 Å, 0 to 1 Ca at 2.38–2.45 Å
   F: 1 Ca at 2.25–2.31 Å, 3 Tl at 2.41–2.92 Å

B) P1, 318.9 Å³ per formula unit, energy above the lowest 25.0 kcal/mol
   Ca: 2 F at 2.20 Å, 3 O at 2.29–2.40 Å
   Tl: 2 to 3 O at 2.50–3.08 Å, 0 to 2 F at 2.49–2.82 Å
   C: 3 O at 1.28–1.30 Å
   O: 1 C at 1.28–1.30 Å, 0 to 1 Ca at 2.29–2.40 Å, 1 to 4 Tl at 2.50–3.08 Å
   F: 1 Ca at 2.20 Å, 2 to 3 Tl at 2.49–2.82 Å

C) P1, 329.1 Å³ per formula unit, energy above the lowest 16.8 kcal/mol
   Ca: 1 F at 2.21 Å, 4 O at 2.22–2.38 Å
   Tl: 1 to 2 F at 2.42–2.92 Å, 1 to 5 O at 2.56–3.10 Å
   C: 3 O at 1.28–1.30 Å
   O: 1 C at 1.28–1.30 Å, 0 to 4 Tl at 2.56–3.10 Å, 0 to 1 Ca at 2.22–2.38 Å
   F: 3 to 4 Tl at 2.42–2.92 Å, 0 to 1 Ca at 2.21 Å

* * *

# Crystal structure (±1.2 kcal/mol per atom)

### TlCa3N
Space group Pm-3m (No. 221), 5 atoms in the conventional cell
Cell: a = 4.901 Å
Ca ×3 at 0.0000 0.0000 0.5000; neighbours 2 N at 2.45 Å, 4 Tl at 3.47 Å, 8 Ca at 3.47 Å
Tl ×1 at 0.5000 0.5000 0.5000; neighbours 12 Ca at 3.47 Å
N ×1 at 0.0000 0.0000 0.0000; neighbours 6 Ca at 2.45 Å
Volume 117.7 Å³ per formula unit, formation energy -82 kcal/mol

* * *

# Polymorphs of Tl2Ca2O5 (±7 meV/atom)

A) P2_1/c, 124.5 Å³ per formula unit, relative energy 2 meV/atom
   Ca: 6 to 7 O at 2.24–2.76 Å
   Tl: 6 O at 2.07–2.42 Å
   O: 1 to 4 Tl at 2.07–2.42 Å, 1 to 3 Ca at 2.24–2.76 Å

B) Cmc2_1, 124.7 Å³ per formula unit, relative energy 0 meV/atom
   Ca: 6 to 7 O at 2.24–2.67 Å
   Tl: 6 O at 2.07–2.41 Å
   O: 1 to 4 Tl at 2.07–2.41 Å, 2 to 4 Ca at 2.24–2.67 Å

* * *

# J2CdTl, J = La, Eu, Gd, Dy and Ho, space group Fm-3m (No. 225) (±5 kJ/mol per atom)

compound,a (Å),volume per formula unit (Å³),J–Cd distance (Å),energy of formation (kJ/mol)
La2CdTl,7.829,120.0,3.39,-180
Eu2CdTl,7.889,122.8,3.42,-181
Gd2CdTl,7.510,105.9,3.25,-177
Dy2CdTl,7.436,102.8,3.22,-175
Ho2CdTl,7.408,101.6,3.21,-173

* * *

# Crystal structures (±0.03 eV per atom)

CdTlTe2
Space group P-3m1 (No. 164), 4 atoms in the conventional cell
Cell: a = 4.263 Å, c = 7.443 Å
Tl ×1 at 0.0000 0.0000 0.5000
Cd ×1 at 0.0000 0.0000 0.0000
Te ×2 at 0.3333 0.6667 0.7729
Volume 117.1 Å³ per formula unit, formation energy -1.07 eV per formula unit

CdTl2Te4
Space group I-42m (No. 121), 14 atoms in the conventional cell
Cell: a = 6.256 Å, c = 12.374 Å
Tl ×4 at 0.5000 0.0000 0.2500
Cd ×2 at 0.5000 0.5000 0.0000
Te ×8 at 0.2193 0.2193 0.1071
Volume 242.2 Å³ per formula unit, formation energy -1.56 eV per formula unit